ZnBr2 with bromides of the alkali metals (calculated, ±1.2 kcal/mol)

element,reaction,reaction energy per formula unit formed (kcal/mol),change in volume (%)
Li,2 LiBr + ZnBr2 ⟶ Li2ZnBr4,0,1.0
Na,2 NaBr + ZnBr2 ⟶ Na2ZnBr4,-1,7.3
K,2 KBr + ZnBr2 ⟶ K2ZnBr4,-4,0.2
Rb,2 RbBr + ZnBr2 ⟶ Rb2ZnBr4,-8,-2.5
Cs,2 CsBr + ZnBr2 ⟶ Cs2ZnBr4,-12,7.3


ZBr2, Z = Ti, V, Fe and Co, space group P-3m1 (No. 164) (±0.03 eV per atom)

- TiBr2: a 3.848 Å, c 6.200 Å, volume per formula unit 79.5 Å³, Z–Br distance 2.69 Å, formation energy -3.97 eV per formula unit
- VBr2: a 3.778 Å, c 6.135 Å, volume per formula unit 75.9 Å³, Z–Br distance 2.63 Å, formation energy -3.57 eV per formula unit
- FeBr2: a 3.756 Å, c 6.168 Å, volume per formula unit 75.4 Å³, Z–Br distance 2.62 Å, formation energy -2.43 eV per formula unit
- CoBr2: a 3.721 Å, c 6.099 Å, volume per formula unit 73.1 Å³, Z–Br distance 2.58 Å, formation energy -2.10 eV per formula unit


RbBr with bromides of the 3d metals (±0.8 kcal/mol)

{"element": "Mn", "reaction": "MnBr2 + RbBr -> RbMnBr3", "energy per formula unit of product (kcal/mol)": "-3"}
{"element": "Co", "reaction": "CoBr2 + RbBr -> RbCoBr3", "energy per formula unit of product (kcal/mol)": "-3"}
{"element": "Ni", "reaction": "NiBr2 + RbBr -> RbNiBr3", "energy per formula unit of product (kcal/mol)": "-2"}
{"element": "Cu", "reaction": "CuBr2 + RbBr -> RbCuBr3", "energy per formula unit of product (kcal/mol)": "2"}


Crystal structures (±3 kJ/mol per atom)

IrTe7Br7
Space group P-1 (No. 2), 30 atoms in the conventional cell
Cell: a = 9.475 Å, b = 10.073 Å, c = 11.599 Å, α = 93.94 °, β = 113.40 °, γ = 112.38 °
Te ×2 at 0.9271 0.0573 0.7064
Te ×2 at 0.2357 0.2964 0.8895
Te ×2 at 0.7493 0.1586 0.8073
Te ×2 at 0.0676 0.3489 0.0239
Te ×2 at 0.2177 0.0494 0.0331
Te ×2 at 0.0694 0.7558 0.7224
Te ×2 at 0.6116 0.6594 0.6523
Ir ×2 at 0.9176 0.8491 0.8382
Br ×2 at 0.3057 0.7384 0.9655
Br ×2 at 0.8841 0.4634 0.6799
Br ×2 at 0.8540 0.7286 0.4857
Br ×2 at 0.2846 0.0392 0.7332
Br ×2 at 0.5727 0.4433 0.7896
Br ×2 at 0.3988 0.6880 0.7165
Br ×2 at 0.5537 0.8517 0.5140
Volume 453.7 Å³ per formula unit, formation energy -447 kJ/mol

---

IrTe6Br3
Space group R-3c (No. 167), 60 atoms in the conventional cell
Cell: a = 14.543 Å, c = 9.758 Å
Te ×36 at 0.7421 0.5068 0.9278
Ir ×6 at 0.0000 0.0000 0.7500
Br ×18 at 0.9392 0.6059 0.0833
Volume 297.9 Å³ per formula unit, formation energy -277 kJ/mol

---

KBr
Space group Pm-3m (No. 221), 2 atoms in the conventional cell
Cell: a = 3.919 Å
K ×1 at 0.5000 0.5000 0.5000
Br ×1 at 0.0000 0.0000 0.0000
Volume 60.2 Å³ per formula unit, formation energy -377 kJ/mol

---

KBr
Space group Fm-3m (No. 225), 8 atoms in the conventional cell
Cell: a = 6.528 Å
K ×4 at 0.0000 0.5000 0.5000
Br ×4 at 0.5000 0.5000 0.5000
Volume 69.6 Å³ per formula unit, formation energy -387 kJ/mol

---

K2LiMoBr6
Space group Fm-3m (No. 225), 40 atoms in the conventional cell
Cell: a = 10.446 Å
K ×8 at 0.2500 0.2500 0.2500
Li ×4 at 0.5000 0.0000 0.5000
Mo ×4 at 0.0000 0.5000 0.0000
Br ×24 at 0.2463 0.0000 0.5000
Volume 285.0 Å³ per formula unit, formation energy -1341 kJ/mol

---

K2LiTaBr6
Space group Fm-3m (No. 225), 40 atoms in the conventional cell
Cell: a = 10.519 Å
K ×8 at 0.7500 0.2500 0.7500
Li ×4 at 0.0000 0.5000 0.0000
Ta ×4 at 0.0000 0.5000 0.5000
Br ×24 at 0.0000 0.0000 0.2477
Volume 291.0 Å³ per formula unit, formation energy -1383 kJ/mol

---

K2LiYBr6
Space group Fm-3m (No. 225), 40 atoms in the conventional cell
Cell: a = 10.783 Å
K ×8 at 0.2500 0.2500 0.7500
Li ×4 at 0.0000 0.5000 0.0000
Y ×4 at 0.5000 0.5000 0.0000
Br ×24 at 0.7544 0.5000 0.0000
Volume 313.5 Å³ per formula unit, formation energy -1937 kJ/mol

---

K4MnBr6
Space group R-3c (No. 167), 66 atoms in the conventional cell
Cell: a = 12.491 Å, c = 15.419 Å
K ×6 at 0.3333 0.6667 0.9167
K ×18 at 0.3783 0.3783 0.2500
Mn ×6 at 0.6667 0.3333 0.3333
Br ×36 at 0.1911 0.1587 0.1013
Volume 347.3 Å³ per formula unit, formation energy -1939 kJ/mol


LaBr3 with bromides of the alkali metals (±1.3 kcal/mol)

| element | reaction | energy per formula unit of product (kcal/mol) | change in volume (%) |
| --- | --- | --- | --- |
| K | 2 KBr + LaBr3 -> K2LaBr5 | -5 | -2.7 |
| Rb | 2 RbBr + LaBr3 -> Rb2LaBr5 | -8 | -3.7 |
| Cs | 2 CsBr + LaBr3 -> Cs2LaBr5 | -8 | 8.0 |


ThBr4 with bromides of the alkaline earth metals

element	reaction	energy per formula unit of product (kcal/mol)
Ca	CaBr2 + ThBr4 ⟶ CaThBr6	8
Sr	SrBr2 + ThBr4 ⟶ SrThBr6	6
Ba	BaBr2 + ThBr4 ⟶ BaThBr6	8


InBr3 with bromides of the alkali metals (±4 kJ/mol)

| element | reaction | energy per formula unit of product (kJ/mol) |
| --- | --- | --- |
| Na | NaBr + InBr3 = NaInBr4 | 9 |
| K | KBr + InBr3 = KInBr4 | −16 |
| Rb | RbBr + InBr3 = RbInBr4 | −23 |


RbBr with bromides of group 14 (±0.8 kcal/mol)

element,reaction,reaction energy per formula unit formed (kcal/mol),change in volume (%)
Ge,GeBr2 + RbBr → RbGeBr3,−5,0.4
Sn,SnBr2 + RbBr → RbSnBr3,−3,−1.3
Pb,PbBr2 + RbBr → RbPbBr3,−2,3.8


LiBr with bromides of the 3d metals (±1.2 kcal/mol)

element	reaction	energy per formula unit of product (kcal/mol)
Mn	MnBr2 + 2 LiBr = Li2MnBr4	0
Fe	FeBr2 + 2 LiBr = Li2FeBr4	0
Zn	ZnBr2 + 2 LiBr = Li2ZnBr4	0


CoBr2 with bromides of the alkali metals

| element | reaction | reaction energy per formula unit formed (kcal/mol) | change in volume (%) |
| --- | --- | --- | --- |
| K | 2 KBr + CoBr2 ⟶ K2CoBr4 | 1 | 6.6 |
| Rb | 2 RbBr + CoBr2 ⟶ Rb2CoBr4 | -4 | 2.5 |
| Cs | 2 CsBr + CoBr2 ⟶ Cs2CoBr4 | -9 | 13.3 |